Crystal structure (computed, from a machine-learned potential, ±3 kJ/mol per atom)

### AlPO4
Space group P3 (No. 143), 108 atoms in the conventional cell
Cell: a = 18.512 Å, c = 8.357 Å
Al ×3 at 0.9206 0.6690 0.6755; neighbours 4 O at 1.73–1.74 Å
Al ×3 at 0.6745 0.1789 0.1757; neighbours 4 O at 1.71–1.75 Å
Al ×3 at 0.3314 0.0929 0.1771; neighbours 4 O at 1.73 Å
Al ×3 at 0.8379 0.9923 0.1745; neighbours 4 O at 1.73–1.75 Å
Al ×3 at 0.5056 0.1670 0.6781; neighbours 4 O at 1.73–1.75 Å
Al ×3 at 0.9937 0.1582 0.6770; neighbours 4 O at 1.73–1.76 Å
P ×3 at 0.8414 0.8371 0.3023; neighbours 4 O at 1.51–1.53 Å
P ×3 at 0.5062 0.1651 0.3008; neighbours 4 O at 1.52 Å
P ×3 at 0.3306 0.2527 0.3019; neighbours 4 O at 1.51 Å
P ×3 at 0.3319 0.0917 0.7982; neighbours 4 O at 1.52 Å
P ×3 at 0.8365 0.9902 0.8046; neighbours 4 O at 1.52 Å
P ×3 at 0.5056 0.3271 0.8018; neighbours 4 O at 1.51 Å
O ×3 at 0.9102 0.3217 0.7621; neighbours 1 P at 1.52 Å, 1 Al at 1.75 Å
O ×3 at 0.8290 0.1604 0.2920; neighbours 1 P at 1.52 Å, 1 Al at 1.74 Å
O ×3 at 0.5858 0.4235 0.2132; neighbours 1 P at 1.52 Å, 1 Al at 1.71 Å
O ×3 at 0.2538 0.0093 0.7579; neighbours 1 P at 1.53 Å, 1 Al at 1.76 Å
O ×3 at 0.9184 0.8534 0.2068; neighbours 1 P at 1.53 Å, 1 Al at 1.75 Å
O ×3 at 0.6737 0.0989 0.7601; neighbours 1 P at 1.52 Å, 1 Al at 1.74 Å
O ×3 at 0.8272 0.6690 0.6923; neighbours 1 P at 1.52 Å, 1 Al at 1.73 Å
O ×3 at 0.7647 0.7606 0.2333; neighbours 1 P at 1.53 Å, 1 Al at 1.74 Å
O ×3 at 0.2411 0.2351 0.7722; neighbours 1 P at 1.52 Å, 1 Al at 1.73 Å
O ×3 at 0.7985 0.4975 0.9752; neighbours 1 P at 1.52 Å, 1 Al at 1.73 Å
O ×3 at 0.5161 0.2658 0.6962; neighbours 1 P at 1.53 Å, 1 Al at 1.75 Å
O ×3 at 0.7563 0.0111 0.2150; neighbours 1 P at 1.51 Å, 1 Al at 1.74 Å
O ×3 at 0.9109 0.5898 0.2258; neighbours 1 P at 1.52 Å, 1 Al at 1.75 Å
O ×3 at 0.7257 0.0535 0.4763; neighbours 1 P at 1.52 Å, 1 Al at 1.73 Å
O ×3 at 0.5783 0.4145 0.7783; neighbours 1 P at 1.51 Å, 1 Al at 1.73 Å
O ×3 at 0.0787 0.9073 0.6949; neighbours 1 P at 1.52 Å, 1 Al at 1.73 Å
O ×3 at 0.4242 0.0973 0.2295; neighbours 1 P at 1.53 Å, 1 Al at 1.73 Å
O ×3 at 0.8537 0.8218 0.4762; neighbours 1 P at 1.52 Å, 1 Al at 1.73 Å
O ×3 at 0.0372 0.8704 0.9769; neighbours 1 P at 1.52 Å, 1 Al at 1.73 Å
O ×3 at 0.9202 0.0688 0.7760; neighbours 1 P at 1.52 Å, 1 Al at 1.74 Å
O ×3 at 0.7825 0.6696 0.9745; neighbours 1 P at 1.53 Å, 1 Al at 1.74 Å
O ×3 at 0.7358 0.4849 0.2822; neighbours 1 P at 1.52 Å, 1 Al at 1.74 Å
O ×3 at 0.6378 0.4902 0.4772; neighbours 1 P at 1.52 Å, 1 Al at 1.73 Å
O ×3 at 0.0880 0.9174 0.2928; neighbours 1 P at 1.51 Å, 1 Al at 1.73 Å
Volume 137.8 Å³ per formula unit, formation energy -1722 kJ/mol

Crystal structures (±0.05 eV per atom)

### WB12
Space group I4mm (No. 107), 26 atoms in the conventional cell
Cell: a = 5.115 Å, c = 7.647 Å
B ×8 at 0.1630 0.5000 0.9956; neighbours 5 B at 1.67–1.80 Å, 2 W at 2.75 Å
B ×8 at 0.8294 0.1706 0.6648; neighbours 5 B at 1.66–1.78 Å, 1 W at 2.49 Å
B ×8 at 0.3277 0.6723 0.8226; neighbours 5 B at 1.66–1.80 Å, 2 W at 2.29–3.04 Å
W ×2 at 0.5000 0.5000 0.5712; neighbours 20 B at 2.29–3.04 Å
Volume 100.0 Å³ per formula unit, formation energy 2.72 eV per formula unit

---

### LiMg6LaO8
Space group P4/mmm (No. 123), 16 atoms in the conventional cell
Cell: a = 4.436 Å, c = 8.787 Å
Li ×1 at 0.0000 0.0000 0.0000; neighbours 6 O at 2.05–2.22 Å
La ×1 at 0.0000 0.0000 0.5000; neighbours 6 O at 2.22–2.35 Å
Mg ×1 at 0.5000 0.5000 0.0000; neighbours 6 O at 2.22 Å
Mg ×1 at 0.5000 0.5000 0.5000; neighbours 6 O at 2.17–2.22 Å
Mg ×4 at 0.5000 0.0000 0.7797; neighbours 6 O at 1.94–2.46 Å
O ×2 at 0.0000 0.0000 0.7671; neighbours 1 Li at 2.05 Å, 4 Mg at 2.22 Å, 1 La at 2.35 Å
O ×2 at 0.5000 0.5000 0.7472; neighbours 6 Mg at 2.17–2.24 Å
O ×2 at 0.5000 0.0000 0.0000; neighbours 4 Mg at 1.94–2.22 Å, 2 Li at 2.22 Å
O ×2 at 0.5000 0.0000 0.5000; neighbours 4 Mg at 2.22–2.46 Å, 2 La at 2.22 Å
Volume 172.9 Å³ per formula unit, formation energy -45.65 eV per formula unit

---

### FeMo6S8
Space group R-3 (No. 148), 45 atoms in the conventional cell
Cell: a = 9.253 Å, c = 10.607 Å
Fe ×3 at 0.6667 0.3333 0.3333; neighbours 8 S at 2.31–3.07 Å
Mo ×18 at 0.1768 0.4905 0.2731; neighbours 5 S at 2.41–2.50 Å, 4 Mo at 2.68–2.74 Å
S ×6 at 0.3333 0.6667 0.4488; neighbours 1 Fe at 2.31 Å, 3 Mo at 2.42 Å
S ×18 at 0.0077 0.6223 0.2527; neighbours 4 Mo at 2.41–2.50 Å, 1 Fe at 3.07 Å
Volume 262.2 Å³ per formula unit, formation energy -10.23 eV per formula unit

---

### BaAlSiH
Space group P3m1 (No. 156), 4 atoms in the conventional cell
Cell: a = 4.294 Å, c = 5.164 Å
Ba ×1 at 0.3333 0.6667 0.0029; neighbours 3 H at 2.56 Å, 6 Si at 3.42–3.74 Å
Al ×1 at 0.0000 0.0000 0.4638; neighbours 1 H at 1.72 Å, 3 Si at 2.52 Å
Si ×1 at 0.6667 0.3333 0.5459; neighbours 3 Al at 2.52 Å, 6 Ba at 3.42–3.74 Å
H ×1 at 0.0000 0.0000 0.1302; neighbours 1 Al at 1.72 Å, 3 Ba at 2.56 Å
Volume 82.5 Å³ per formula unit, formation energy -2.16 eV per formula unit